Relaxed crystal structures (calculated, from a machine-learned potential, ±0.05 eV/atom)

### SmH2CP2O6
Space group C2/m (No. 12), 48 atoms in the conventional cell
Cell: a = 7.915 Å, b = 14.076 Å, c = 5.087 Å, β = 109.37 °
Sm ×4; neighbours 8 O at 2.32–2.53 Å
P ×8; neighbours 3 O at 1.50–1.57 Å, 1 C at 1.79 Å
H ×4; neighbours 1 C at 1.10 Å
H ×4; neighbours 1 C at 1.09 Å
C ×4; neighbours 2 H at 1.09 Å, 2 P at 1.79 Å
O ×8; neighbours 1 P at 1.57 Å, 1 Sm at 2.53 Å
O ×8; neighbours 1 P at 1.54 Å, 2 Sm at 2.36–2.46 Å
O ×8; neighbours 1 P at 1.50 Å, 1 Sm at 2.32 Å
Volume 133.7 Å³ per formula unit, formation energy -2.007 eV/atom

---

### SrH7CPO6
Space group Pbca (No. 61), 128 atoms in the conventional cell
Cell: a = 7.716 Å, b = 9.109 Å, c = 20.065 Å
Sr ×8; neighbours 8 O at 2.43–2.76 Å
P ×8; neighbours 3 O at 1.52–1.54 Å, 1 C at 1.79 Å
H ×8; neighbours 1 O at 0.97 Å
H ×8; neighbours 1 O at 0.97 Å
H ×8; neighbours 1 O at 0.97 Å
H ×8; neighbours 1 O at 0.98 Å
H ×8; neighbours 1 C at 1.09 Å
H ×8; neighbours 1 C at 1.09 Å
H ×8; neighbours 1 C at 1.09 Å
C ×8; neighbours 3 H at 1.09 Å, 1 P at 1.79 Å
O ×8; neighbours 2 Sr at 2.73–2.76 Å
O ×8; neighbours 1 P at 1.52 Å, 2 Sr at 2.43–2.61 Å
O ×8; neighbours 1 P at 1.54 Å, 2 Sr at 2.49–2.68 Å
O ×8; neighbours 1 P at 1.54 Å, 2 Sr at 2.53 Å
O ×8; neighbours 2 H at 0.97 Å
O ×8; neighbours 2 H at 0.97 Å
Volume 176.3 Å³ per formula unit, formation energy -1.258 eV/atom